Relaxed crystal structures (calculated, ±1.2 kcal/mol per atom)

Tl7Sb2
Space group Im-3m (No. 229), 54 atoms in the conventional cell
Cell: a = 11.518 Å
Tl ×24 at 0.1517 0.5000 0.1517; neighbours 2 Sb at 3.34 Å, 8 Tl at 3.35–3.50 Å
Tl ×16 at 0.3294 0.3294 0.6706; neighbours 5 Tl at 3.17–3.50 Å, 3 Sb at 3.18 Å
Tl ×2 at 0.5000 0.5000 0.5000; neighbours 8 Tl at 3.40 Å, 6 Sb at 3.52 Å
Sb ×12 at 0.0000 0.6944 0.0000; neighbours 9 Tl at 3.18–3.52 Å
Volume 254.7 Å³ per formula unit, formation energy 2 kcal/mol

Sm14Ag51
Space group P-6 (No. 174), 65 atoms in the conventional cell
Cell: a = 12.678 Å, c = 9.335 Å
Sm ×3 at 0.1337 0.4715 0.5000; neighbours 14 Ag at 3.10–3.37 Å, 3 Sm at 3.97–4.34 Å
Sm ×3 at 0.1953 0.1934 0.5000; neighbours 14 Ag at 3.10–3.30 Å, 3 Sm at 3.97–4.27 Å
Sm ×3 at 0.7784 0.7116 0.0000; neighbours 15 Ag at 3.10–3.98 Å, 3 Sm at 4.38–4.92 Å
Sm ×3 at 0.5508 0.9324 0.0000; neighbours 16 Ag at 2.96–4.15 Å, 3 Sm at 4.38–4.92 Å
Sm ×2 at 0.6667 0.3333 0.3062; neighbours 15 Ag at 3.06–3.29 Å, 1 Sm at 3.62 Å
Ag ×6 at 0.1580 0.4477 0.1537; neighbours 8 Ag at 2.77–3.57 Å, 4 Sm at 3.17–3.28 Å
Ag ×6 at 0.1684 0.2184 0.1521; neighbours 8 Ag at 2.79–3.60 Å, 4 Sm at 3.16–3.32 Å
Ag ×3 at 0.7258 0.5708 0.5000; neighbours 8 Ag at 2.73–2.89 Å, 4 Sm at 3.24–3.26 Å
Ag ×3 at 0.6064 0.0927 0.5000; neighbours 8 Ag at 2.73–2.90 Å, 4 Sm at 3.17–3.29 Å
Ag ×1 at 0.3333 0.6667 0.0000; neighbours 8 Ag at 2.76–2.92 Å, 3 Sm at 3.11 Å
Ag ×1 at 0.0000 0.0000 0.0000; neighbours 8 Ag at 2.75–2.89 Å, 3 Sm at 3.32 Å
Ag ×6 at 0.7728 0.7690 0.3293; neighbours 8 Ag at 2.78–3.60 Å, 4 Sm at 3.10–3.19 Å
Ag ×6 at 0.5606 0.8925 0.3318; neighbours 8 Ag at 2.79–3.57 Å, 4 Sm at 3.10–3.16 Å
Ag ×6 at 0.8634 0.6029 0.2413; neighbours 8 Ag at 2.80–3.07 Å, 4 Sm at 3.10–3.36 Å
Ag ×6 at 0.4779 0.0691 0.2346; neighbours 8 Ag at 2.77–3.07 Å, 4 Sm at 3.06–3.37 Å
Ag ×2 at 0.3333 0.6667 0.2954; neighbours 7 Ag at 2.76–2.89 Å, 6 Sm at 3.15–4.15 Å
Ag ×2 at 0.0000 0.0000 0.2951; neighbours 7 Ag at 2.75–2.92 Å, 3 Sm at 3.12 Å
Ag ×3 at 0.8013 0.4482 0.0000; neighbours 6 Ag at 2.76–2.93 Å, 5 Sm at 2.96–3.98 Å
Volume 1299.5 Å³ per formula unit, formation energy −330 kcal/mol


Relaxed crystal structures (±0.07 eV per atom)

### YbPaRh2
Space group Fm-3m (No. 225), 16 atoms in the conventional cell
Cell: a = 6.785 Å
Yb ×4 at 0.0000 0.5000 0.5000; neighbours 8 Rh at 2.94 Å, 6 Pa at 3.39 Å
Pa ×4 at 0.0000 0.0000 0.5000; neighbours 8 Rh at 2.94 Å, 6 Yb at 3.39 Å, 12 Pa at 4.80 Å
Rh ×8 at 0.7500 0.7500 0.2500; neighbours 4 Pa at 2.94 Å, 4 Yb at 2.94 Å, 6 Rh at 3.39 Å
Volume 78.1 Å³ per formula unit, formation energy -2.46 eV per formula unit
Same arrangement of atoms: MgYPt2, LuTaRu2, HfNi2Zn, PmPd2Ga

---

### Be2ScPt
Space group Fm-3m (No. 225), 16 atoms in the conventional cell
Cell: a = 5.837 Å
Sc ×4 at 0.5000 0.0000 0.5000; neighbours 8 Be at 2.53 Å, 6 Pt at 2.92 Å, 12 Sc at 4.13 Å
Be ×8 at 0.7500 0.7500 0.7500; neighbours 4 Pt at 2.53 Å, 4 Sc at 2.53 Å
Pt ×4 at 0.0000 0.5000 0.0000; neighbours 8 Be at 2.53 Å, 6 Sc at 2.92 Å
Volume 49.7 Å³ per formula unit, formation energy -2.62 eV per formula unit
Same arrangement of atoms: NaCeAu2, AcCdHg2, Li2LaPb

---

### LiCr3O9
Space group Cc (No. 9), 156 atoms in the conventional cell
Cell: a = 13.921 Å, b = 20.398 Å, c = 9.955 Å, β = 127.00 °
Li ×4 at 0.2430 0.5726 0.4959; neighbours 6 O at 2.06–2.29 Å
Li ×4 at 0.7471 0.5952 0.9963; neighbours 6 O at 2.01–2.16 Å
Li ×4 at 0.7699 0.7642 0.5409; neighbours 6 O at 2.03–2.14 Å
Cr ×4 at 0.8741 0.9659 0.8121; neighbours 4 O at 1.60–1.85 Å
Cr ×4 at 0.6331 0.8049 0.7126; neighbours 4 O at 1.60–1.86 Å
Cr ×4 at 0.1283 0.6328 0.6947; neighbours 4 O at 1.60–1.85 Å
Cr ×4 at 0.0324 0.8512 0.8071; neighbours 4 O at 1.59–1.75 Å
Cr ×4 at 0.4949 0.6806 0.7385; neighbours 4 O at 1.59–1.75 Å
Cr ×4 at 0.9721 0.5183 0.7068; neighbours 4 O at 1.59–1.75 Å
Cr ×4 at 0.8936 0.6379 0.8348; neighbours 4 O at 1.59–1.77 Å
Cr ×4 at 0.3924 0.7925 0.8475; neighbours 4 O at 1.59–1.76 Å
Cr ×4 at 0.1132 0.9685 0.6686; neighbours 4 O at 1.59–1.76 Å
O ×4 at 0.4763 0.5239 0.9817; neighbours 2 Cr at 1.69–1.84 Å
O ×4 at 0.8447 0.9917 0.6393; neighbours 1 Cr at 1.60 Å, 1 Li at 2.08 Å
O ×4 at 0.7606 0.9479 0.8096; neighbours 1 Cr at 1.61 Å, 1 Li at 2.06 Å
O ×4 at 0.7494 0.7916 0.7188; neighbours 1 Cr at 1.60 Å, 1 Li at 2.03 Å
O ×4 at 0.2296 0.6042 0.6811; neighbours 1 Cr at 1.61 Å, 1 Li at 2.06 Å
O ×4 at 0.1726 0.6601 0.8744; neighbours 1 Cr at 1.60 Å, 1 Li at 2.06 Å
O ×4 at 0.6585 0.8385 0.8764; neighbours 1 Cr at 1.60 Å, 1 Li at 2.10 Å
O ×4 at 0.1108 0.7922 0.9305; neighbours 1 Cr at 1.59 Å, 1 Li at 2.12 Å
O ×4 at 0.6141 0.6601 0.9187; neighbours 1 Cr at 1.60 Å, 1 Li at 2.01 Å
O ×4 at 0.5905 0.9890 0.8743; neighbours 1 Cr at 1.60 Å, 1 Li at 2.11 Å
O ×4 at 0.1230 0.8967 0.7746; neighbours 2 Cr at 1.75–1.76 Å
O ×4 at 0.5299 0.7337 0.6423; neighbours 2 Cr at 1.70–1.86 Å
O ×4 at 0.0073 0.5715 0.6114; neighbours 2 Cr at 1.70–1.85 Å
O ×4 at 0.9873 0.8995 0.8989; neighbours 2 Cr at 1.70–1.85 Å
O ×4 at 0.5249 0.8545 0.5286; neighbours 2 Cr at 1.69–1.82 Å
O ×4 at 0.0283 0.6937 0.5330; neighbours 2 Cr at 1.69–1.84 Å
O ×4 at 0.8860 0.5590 0.7556; neighbours 2 Cr at 1.75–1.77 Å
O ×4 at 0.3930 0.7165 0.7645; neighbours 2 Cr at 1.75 Å
O ×4 at 0.4303 0.6176 0.6250; neighbours 1 Cr at 1.59 Å, 1 Li at 2.29 Å
O ×4 at 0.9189 0.8236 0.6315; neighbours 1 Cr at 1.60 Å, 1 Li at 2.08 Å
O ×4 at 0.8859 0.6908 0.7107; neighbours 1 Cr at 1.59 Å, 1 Li at 2.10 Å
O ×4 at 0.3614 0.8482 0.7145; neighbours 1 Cr at 1.59 Å, 1 Li at 2.10 Å
O ×4 at 0.3929 0.9610 0.5774; neighbours 1 Cr at 1.59 Å, 1 Li at 2.03 Å
O ×4 at 0.2888 0.7873 0.8704; neighbours 1 Cr at 1.59 Å, 1 Li at 2.14 Å
O ×4 at 0.7818 0.6467 0.8397; neighbours 1 Cr at 1.60 Å, 1 Li at 2.16 Å
O ×4 at 0.2128 0.9623 0.6381; neighbours 1 Cr at 1.59 Å, 1 Li at 2.10 Å
O ×4 at 0.6423 0.5297 0.7877; neighbours 1 Cr at 1.60 Å, 1 Li at 2.14 Å
Volume 188.1 Å³ per formula unit, formation energy -21.94 eV per formula unit